Relaxed crystal structures (computed, ±3 kJ/mol per atom)

### RbK2MnF6
Space group P-1 (No. 2), 10 atoms in the conventional cell
Cell: a = 5.746 Å, b = 6.192 Å, c = 6.332 Å, α = 62.15 °, β = 64.89 °, γ = 63.40 °
K ×2 at 0.7469 0.7806 0.7573
Rb ×1 at 0.5000 0.5000 0.5000
Mn ×1 at 0.0000 0.0000 0.0000
F ×2 at 0.3032 0.8402 0.1167
F ×2 at 0.7727 0.1149 0.3098
F ×2 at 0.0874 0.3066 0.8332
Volume 171.4 Å³ per formula unit, formation energy −2850 kJ/mol

### RbK2Mn2F7
Space group I4/mmm (No. 139), 24 atoms in the conventional cell
Cell: a = 4.180 Å, c = 21.523 Å
K ×4 at 0.0000 0.0000 0.3141
Rb ×2 at 0.5000 0.5000 0.0000
Mn ×4 at 0.5000 0.5000 0.4010
F ×8 at 0.5000 0.0000 0.4017
F ×4 at 0.0000 0.0000 0.1954
F ×2 at 0.0000 0.0000 0.0000
Volume 188.0 Å³ per formula unit, formation energy −3523 kJ/mol
Same arrangement of atoms: Sr2NdMn2O7, SrGd2Sc2O7, BaEu2Mn2O7, SrLa2Sc2O7